## Crystal structures (computed, from a machine-learned potential, ±3 kJ/mol per atom)

MoW2O8
Space group P2/c (No. 13), 22 atoms in the conventional cell
Cell: a = 4.873 Å, b = 5.781 Å, c = 10.476 Å, β = 117.41 °
Mo ×2 at 0.5000 0.6618 0.2500; neighbours 6 O at 1.96–2.06 Å
W ×4 at 0.7471 0.8226 0.9853; neighbours 6 O at 1.77–2.21 Å
O ×4 at 0.9505 0.6600 0.3688; neighbours 1 W at 1.82 Å, 1 Mo at 1.96 Å
O ×4 at 0.4744 0.1060 0.8927; neighbours 2 W at 2.05 Å, 1 Mo at 2.06 Å
O ×4 at 0.4978 0.4038 0.3784; neighbours 1 W at 1.79 Å, 1 Mo at 2.01 Å
O ×4 at 0.9523 0.1107 0.3876; neighbours 2 W at 1.77–2.21 Å
Volume 131.0 Å³ per formula unit, formation energy -2161 kJ/mol

YMoW2O8
Space group P-1 (No. 2), 12 atoms in the conventional cell
Cell: a = 5.073 Å, b = 5.324 Å, c = 5.913 Å, α = 111.72 °, β = 107.72 °, γ = 94.59 °
Y ×1 at 0.0000 0.0000 0.0000; neighbours 8 O at 2.16–2.45 Å
Mo ×1 at 0.5000 0.5000 0.0000; neighbours 6 O at 2.10–2.15 Å
W ×2 at 0.2372 0.7980 0.4937; neighbours 6 O at 1.86–2.13 Å
O ×2 at 0.2620 0.6977 0.7723; neighbours 1 W at 1.88 Å, 1 Mo at 2.15 Å, 1 Y at 2.45 Å
O ×2 at 0.2454 0.4849 0.2187; neighbours 1 W at 1.86 Å, 1 Mo at 2.10 Å, 1 Y at 2.43 Å
O ×2 at 0.1450 0.1692 0.7240; neighbours 2 W at 2.04–2.13 Å, 1 Mo at 2.14 Å, 1 Y at 2.39 Å
O ×2 at 0.3658 0.0258 0.3201; neighbours 2 W at 1.93–2.04 Å, 1 Y at 2.16 Å
Volume 138.0 Å³ per formula unit, formation energy -2678 kJ/mol

Zn2MoW2O8
Space group Cm (No. 8), 52 atoms in the conventional cell
Cell: a = 9.975 Å, b = 5.744 Å, c = 10.388 Å, β = 90.33 °
Zn ×2 at 0.3327 0.0000 0.0322; neighbours 6 O at 2.04–2.24 Å
Zn ×2 at 0.1677 0.5000 0.5347; neighbours 6 O at 2.02–2.27 Å
Zn ×2 at 0.3357 0.0000 0.4253; neighbours 4 O at 1.90 Å
Zn ×2 at 0.1665 0.5000 0.9220; neighbours 4 O at 1.90 Å
Mo ×4 at 0.4086 0.7747 0.7429; neighbours 6 O at 2.00–2.08 Å, 1 Mo at 2.59 Å, 1 W at 2.62 Å
W ×2 at 0.1808 0.0000 0.7422; neighbours 6 O at 1.98–2.04 Å, 2 Mo at 2.62 Å
W ×4 at 0.0917 0.7263 0.2421; neighbours 6 O at 2.00–2.07 Å, 2 W at 2.60 Å
W ×2 at 0.3181 0.5000 0.2422; neighbours 6 O at 2.00–2.08 Å, 2 W at 2.61 Å
O ×2 at 0.0027 0.0000 0.8381; neighbours 1 W at 2.04 Å, 2 Mo at 2.08 Å
O ×2 at 0.0010 0.0000 0.3384; neighbours 3 W at 2.07 Å
O ×4 at 0.2562 0.2233 0.8724; neighbours 2 Zn at 1.90–2.23 Å, 1 W at 2.01 Å, 1 Mo at 2.04 Å
O ×2 at 0.4829 0.0000 0.8725; neighbours 2 Zn at 1.90–2.24 Å, 2 Mo at 2.01 Å
O ×4 at 0.2434 0.2727 0.3717; neighbours 2 Zn at 1.90–2.27 Å, 2 W at 2.02 Å
O ×2 at 0.0175 0.5000 0.3727; neighbours 2 Zn at 1.90–2.25 Å, 2 W at 2.02 Å
O ×2 at 0.3294 0.0000 0.6077; neighbours 1 Zn at 1.90 Å, 1 W at 2.04 Å, 2 Mo at 2.06 Å
O ×2 at 0.1666 0.5000 0.1057; neighbours 1 Zn at 1.91 Å, 3 W at 2.07 Å
O ×4 at 0.4160 0.7520 0.1489; neighbours 2 W at 2.00 Å, 1 Zn at 2.04 Å
O ×2 at 0.1678 0.0000 0.1484; neighbours 2 W at 2.00 Å, 1 Zn at 2.05 Å
O ×4 at 0.0854 0.7484 0.6495; neighbours 1 W at 1.98 Å, 1 Mo at 2.02 Å, 1 Zn at 2.04 Å
O ×2 at 0.3321 0.5000 0.6498; neighbours 2 Mo at 2.00 Å, 1 Zn at 2.02 Å
Volume 148.8 Å³ per formula unit, formation energy -2451 kJ/mol

ZrMoWO8
Space group R3 (No. 146), 99 atoms in the conventional cell
Cell: a = 9.825 Å, c = 17.477 Å
Zr ×3 at 0.0000 0.0000 0.0009; neighbours 6 O at 2.07 Å
Zr ×3 at 0.0000 0.0000 0.2928; neighbours 6 O at 2.07 Å
Zr ×3 at 0.0000 0.0000 0.7063; neighbours 6 O at 2.06–2.09 Å
Mo ×9 at 0.6941 0.7014 0.5649; neighbours 5 O at 1.73–2.35 Å
W ×9 at 0.3037 0.2986 0.4353; neighbours 5 O at 1.74–2.33 Å
O ×9 at 0.2866 0.2154 0.5255; neighbours 1 W at 1.74 Å, 1 Mo at 2.35 Å
O ×9 at 0.7124 0.7842 0.4752; neighbours 1 Mo at 1.73 Å, 1 W at 2.33 Å
O ×9 at 0.1671 0.1723 0.3642; neighbours 1 W at 1.79 Å, 1 Zr at 2.08 Å
O ×9 at 0.8299 0.8263 0.6356; neighbours 1 Mo at 1.78 Å, 1 Zr at 2.09 Å
O ×9 at 0.0234 0.8369 0.7702; neighbours 1 W at 1.81 Å, 1 Zr at 2.06 Å
O ×9 at 0.9761 0.1648 0.2296; neighbours 1 Mo at 1.80 Å, 1 Zr at 2.07 Å
O ×9 at 0.4824 0.3136 0.4001; neighbours 1 W at 1.80 Å, 1 Zr at 2.07 Å
O ×9 at 0.5165 0.6865 0.5994; neighbours 1 Mo at 1.78 Å, 1 Zr at 2.08 Å
Volume 162.4 Å³ per formula unit, formation energy -2655 kJ/mol

Y2Mo3O12
Space group Pba2 (No. 32), 68 atoms in the conventional cell
Cell: a = 10.254 Å, b = 10.291 Å, c = 10.567 Å
Y ×4 at 0.6864 0.5042 0.7412; neighbours 7 O at 2.22–2.40 Å
Y ×4 at 0.4928 0.8139 0.2666; neighbours 7 O at 2.23–2.38 Å
Mo ×4 at 0.7583 0.2567 0.0034; neighbours 4 O at 1.76 Å
Mo ×4 at 0.9976 0.2943 0.6466; neighbours 4 O at 1.75–1.80 Å
Mo ×4 at 0.2957 0.4878 0.3601; neighbours 4 O at 1.75–1.80 Å
O ×4 at 0.8813 0.6159 0.7245; neighbours 1 Mo at 1.75 Å, 1 Y at 2.31 Å
O ×4 at 0.4755 0.8054 0.4832; neighbours 1 Mo at 1.75 Å, 1 Y at 2.30 Å
O ×4 at 0.6909 0.5100 0.5249; neighbours 1 Mo at 1.75 Å, 1 Y at 2.29 Å
O ×4 at 0.8444 0.1668 0.3090; neighbours 1 Mo at 1.75 Å, 1 Y at 2.30 Å
O ×4 at 0.1219 0.6682 0.0970; neighbours 1 Mo at 1.76 Å, 1 Y at 2.24 Å
O ×4 at 0.8876 0.8858 0.2936; neighbours 1 Mo at 1.75 Å, 1 Y at 2.34 Å
O ×4 at 0.9937 0.8731 0.6947; neighbours 1 Mo at 1.80 Å, 2 Y at 2.34–2.40 Å
O ×4 at 0.8541 0.6787 0.1038; neighbours 1 Mo at 1.76 Å, 1 Y at 2.23 Å
O ×4 at 0.1668 0.8569 0.9028; neighbours 1 Mo at 1.76 Å, 1 Y at 2.24 Å
O ×4 at 0.8400 0.3475 0.6837; neighbours 1 Mo at 1.75 Å, 1 Y at 2.33 Å
O ×4 at 0.1274 0.5059 0.3145; neighbours 1 Mo at 1.80 Å, 2 Y at 2.37–2.38 Å
O ×4 at 0.6801 0.3744 0.9095; neighbours 1 Mo at 1.76 Å, 1 Y at 2.22 Å
Volume 278.8 Å³ per formula unit, formation energy -4339 kJ/mol

Y4Mo6O21
Space group C2 (No. 5), 124 atoms in the conventional cell
Cell: a = 12.552 Å, b = 7.334 Å, c = 17.564 Å, β = 90.13 °
Y ×4 at 0.7455 0.7592 0.5089; neighbours 8 O at 2.16–2.72 Å
Y ×4 at 0.3946 0.7525 0.1710; neighbours 8 O at 2.05–2.93 Å
Y ×4 at 0.5712 0.2506 0.8248; neighbours 8 O at 2.04–2.92 Å
Y ×2 at 0.5000 0.4830 0.5000; neighbours 8 O at 2.19–2.59 Å
Y ×2 at 0.5000 0.0175 0.0000; neighbours 8 O at 2.14–2.71 Å
Mo ×4 at 0.4410 0.7286 0.6659; neighbours 6 O at 1.80–2.12 Å
Mo ×4 at 0.5919 0.2239 0.3302; neighbours 6 O at 1.75–2.18 Å
Mo ×4 at 0.7479 0.7865 0.0025; neighbours 6 O at 1.77–2.16 Å
Mo ×4 at 0.6790 0.0326 0.6644; neighbours 6 O at 1.76–2.14 Å
Mo ×2 at 0.5000 0.5085 0.0000; neighbours 6 O at 1.91–2.07 Å
Mo ×2 at 0.5000 0.9986 0.5000; neighbours 6 O at 1.97–2.01 Å
Mo ×4 at 0.1665 0.0120 0.1653; neighbours 6 O at 1.85–2.02 Å
O ×4 at 0.8307 0.9996 0.4717; neighbours 3 Y at 2.16–2.19 Å
O ×4 at 0.4788 0.9896 0.1203; neighbours 3 Y at 2.14–2.23 Å
O ×4 at 0.1481 0.9898 0.8040; neighbours 2 Y at 2.04 Å
O ×4 at 0.0371 0.9929 0.3650; neighbours 2 Mo at 1.83–2.18 Å, 1 Y at 2.42 Å
O ×4 at 0.7020 0.0108 0.0214; neighbours 2 Mo at 1.77–2.16 Å, 1 Y at 2.56 Å
O ×4 at 0.3820 0.9910 0.6794; neighbours 2 Mo at 1.75–2.08 Å
O ×4 at 0.3668 0.9992 0.4405; neighbours 2 Mo at 1.95–1.97 Å, 2 Y at 2.42–2.72 Å
O ×4 at 0.0365 0.9777 0.1048; neighbours 2 Mo at 1.91–1.96 Å, 2 Y at 2.48–2.93 Å
O ×4 at 0.6967 0.0110 0.7755; neighbours 2 Mo at 1.97–2.01 Å, 2 Y at 2.41–2.51 Å
O ×4 at 0.4352 0.7903 0.5565; neighbours 2 Mo at 1.97–2.00 Å, 2 Y at 2.55–2.59 Å
O ×4 at 0.6044 0.3126 0.2307; neighbours 2 Mo at 1.87–2.02 Å, 1 Y at 2.45 Å
O ×4 at 0.7626 0.8154 0.8938; neighbours 2 Mo at 1.93–1.99 Å, 1 Y at 2.32 Å
O ×4 at 0.2286 0.8198 0.3592; neighbours 2 Mo at 1.92–1.99 Å, 1 Y at 2.38 Å
O ×4 at 0.3993 0.2950 0.0265; neighbours 2 Mo at 1.95–2.07 Å, 2 Y at 2.44–2.66 Å
O ×4 at 0.5702 0.8168 0.6912; neighbours 2 Mo at 1.80–2.14 Å, 1 Y at 2.51 Å
O ×4 at 0.4263 0.2038 0.5546; neighbours 2 Mo at 2.01–2.04 Å, 2 Y at 2.44 Å
O ×4 at 0.5938 0.6706 0.2340; neighbours 2 Mo at 1.86–1.91 Å, 1 Y at 2.80 Å
O ×4 at 0.7767 0.1877 0.8987; neighbours 2 Mo at 1.85–1.91 Å, 1 Y at 2.92 Å
O ×4 at 0.2232 0.1963 0.3582; neighbours 2 Mo at 1.76–2.12 Å, 1 Y at 2.70 Å
O ×4 at 0.3967 0.6976 0.0232; neighbours 2 Mo at 1.94–1.98 Å, 2 Y at 2.63–2.71 Å
O ×4 at 0.5591 0.1837 0.6867; neighbours 2 Mo at 1.91–1.94 Å, 1 Y at 2.48 Å
Volume 404.2 Å³ per formula unit, formation energy -7610 kJ/mol

* * *

## Crystal structure (±0.7 kcal/mol per atom)

Y4Mo4O11
Space group Pbam (No. 55), 76 atoms in the conventional cell
Cell: a = 10.629 Å, b = 15.764 Å, c = 5.643 Å
Y ×4 at 0.3149 0.7764 0.5000
Y ×4 at 0.0787 0.5989 0.5000
Y ×4 at 0.0988 0.7377 0.0000
Y ×4 at 0.8826 0.5781 0.0000
Mo ×8 at 0.3669 0.5843 0.2713
Mo ×4 at 0.5912 0.5673 0.5000
Mo ×4 at 0.5835 0.5601 0.0000
O ×4 at 0.0000 0.5000 0.2460
O ×4 at 0.2299 0.0239 0.0000
O ×4 at 0.0485 0.1528 0.0000
O ×4 at 0.2427 0.0134 0.5000
O ×4 at 0.0395 0.1633 0.5000
O ×8 at 0.3127 0.3627 0.7600
O ×8 at 0.9601 0.6741 0.2474
O ×8 at 0.2262 0.6737 0.2632
Volume 236.4 Å³ per formula unit, formation energy -1307 kcal/mol